# Crystal structure (calculated, from a machine-learned potential, ±0.05 eV/atom)

### C2H9N11O2
Space group P2_12_12_1 (No. 19), 96 atoms in the conventional cell
Cell: a = 4.282 Å, b = 9.494 Å, c = 21.579 Å
H ×4 at 0.1958 0.3464 0.5508; neighbours 1 N at 1.01 Å
H ×4 at 0.3584 0.0787 0.2584; neighbours 1 N at 1.02 Å
H ×4 at 0.3329 0.2241 0.6491; neighbours 1 N at 1.02 Å
H ×4 at 0.5705 0.3208 0.1555; neighbours 1 N at 1.02 Å
H ×4 at 0.0138 0.7674 0.0442; neighbours 1 N at 1.02 Å
H ×4 at 0.2265 0.9944 0.4171; neighbours 1 N at 1.01 Å
H ×4 at 0.2478 0.3326 0.2477; neighbours 1 N at 1.02 Å
H ×4 at 0.2986 0.4308 0.1334; neighbours 1 N at 1.02 Å
H ×4 at 0.0182 0.7303 0.2850; neighbours 1 N at 1.02 Å
C ×4 at 0.1934 0.5576 0.4084; neighbours 3 N at 1.32–1.44 Å
C ×4 at 0.1426 0.1135 0.3417; neighbours 3 N at 1.32 Å
N ×4 at 0.0122 0.0721 0.6369; neighbours 2 N at 1.32 Å
N ×4 at 0.7500 0.1227 0.1449; neighbours 1 C at 1.33 Å, 1 N at 1.33 Å
N ×4 at 0.2713 0.0043 0.3712; neighbours 1 H at 1.01 Å, 1 C at 1.34 Å, 1 N at 1.40 Å
N ×4 at 0.5460 0.0378 0.1728; neighbours 2 N at 1.32 Å
N ×4 at 0.4992 0.4229 0.1583; neighbours 2 H at 1.02 Å, 1 N at 1.40 Å
N ×4 at 0.0762 0.2611 0.2561; neighbours 2 H at 1.02 Å, 1 N at 1.40 Å
N ×4 at 0.9808 0.6117 0.4542; neighbours 2 O at 1.22 Å, 1 C at 1.44 Å
N ×4 at 0.2119 0.1415 0.2833; neighbours 1 H at 1.02 Å, 1 C at 1.32 Å, 1 N at 1.40 Å
N ×4 at 0.3473 0.4376 0.4154; neighbours 1 C at 1.32 Å, 1 N at 1.33 Å
N ×4 at 0.0815 0.6748 0.0636; neighbours 2 H at 1.01 Å, 1 N at 1.40 Å
N ×4 at 0.0680 0.6906 0.1282; neighbours 1 H at 1.02 Å, 1 C at 1.33 Å, 1 N at 1.40 Å
O ×4 at 0.0601 0.0397 0.9994; neighbours 1 N at 1.22 Å
O ×4 at 0.1464 0.2245 0.0561; neighbours 1 N at 1.22 Å
Volume 219.3 Å³ per formula unit, formation energy 0.109 eV/atom